Crystal structures (calculated, machine-learned potential, ±0.07 eV per atom)

Na6Ca5NbP3S6O36
Space group Cc (No. 9), 228 atoms in the conventional cell
Cell: a = 15.535 Å, b = 9.019 Å, c = 22.321 Å, β = 90.11 °
Na ×4 at 0.8162 0.1428 0.6004; neighbours 7 O at 2.32–2.96 Å
Na ×4 at 0.5061 0.1714 0.5818; neighbours 8 O at 2.18–3.05 Å
Na ×4 at 0.1709 0.1285 0.9155; neighbours 7 O at 2.26–2.77 Å
Na ×4 at 0.4711 0.5359 0.4970; neighbours 7 O at 2.34–3.00 Å
Na ×4 at 0.3458 0.0258 0.8275; neighbours 6 O at 2.28–2.77 Å
Na ×4 at 0.6596 0.2707 0.1213; neighbours 6 O at 2.26–2.99 Å
Ca ×4 at 0.5009 0.5101 0.3474; neighbours 6 O at 2.22–2.45 Å
Ca ×4 at 0.5011 0.4867 0.6783; neighbours 8 O at 2.31–2.83 Å
Ca ×4 at 0.3413 0.9974 0.6824; neighbours 6 O at 2.25–2.44 Å
Ca ×4 at 0.3498 0.0081 0.9828; neighbours 8 O at 2.31–2.92 Å
Ca ×4 at 0.6689 0.9890 0.0065; neighbours 7 O at 2.23–2.63 Å
Nb ×4 at 0.6689 0.9951 0.3239; neighbours 6 O at 1.84–2.08 Å
P ×4 at 0.5157 0.8171 0.2394; neighbours 4 O at 1.51–1.63 Å
P ×4 at 0.1676 0.8459 0.2642; neighbours 4 O at 1.50–1.65 Å
P ×4 at 0.8127 0.8519 0.9276; neighbours 4 O at 1.50–1.61 Å
S ×4 at 0.8447 0.8543 0.2531; neighbours 4 O at 1.45–1.52 Å
S ×4 at 0.3375 0.3149 0.5810; neighbours 4 O at 1.46–1.48 Å
S ×4 at 0.4798 0.8411 0.5744; neighbours 4 O at 1.46–1.49 Å
S ×4 at 0.1747 0.8804 0.5737; neighbours 4 O at 1.47 Å
S ×4 at 0.6655 0.3064 0.9245; neighbours 4 O at 1.45–1.50 Å
S ×4 at 0.5071 0.8586 0.9131; neighbours 4 O at 1.45–1.50 Å
O ×4 at 0.4994 0.6728 0.2728; neighbours 1 P at 1.52 Å, 2 Ca at 2.22–2.55 Å
O ×4 at 0.1300 0.9135 0.3197; neighbours 1 P at 1.50 Å, 1 Na at 2.26 Å, 1 Ca at 2.27 Å
O ×4 at 0.4308 0.3648 0.2786; neighbours 1 S at 1.46 Å, 2 Ca at 2.29–2.83 Å
O ×4 at 0.5340 0.2247 0.6753; neighbours 1 P at 1.51 Å, 1 Na at 2.18 Å, 1 Ca at 2.42 Å
O ×4 at 0.8426 0.0624 0.6973; neighbours 1 S at 1.46 Å, 1 Na at 2.32 Å, 1 Ca at 2.59 Å
O ×4 at 0.6099 0.6434 0.7098; neighbours 1 P at 1.51 Å, 1 Na at 2.26 Å, 1 Ca at 2.31 Å
O ×4 at 0.3249 0.2127 0.6312; neighbours 1 S at 1.46 Å, 1 Ca at 2.27 Å, 2 Na at 2.58–3.05 Å
O ×4 at 0.4173 0.9624 0.5880; neighbours 1 S at 1.49 Å, 1 Na at 2.34 Å, 2 Ca at 2.44–2.59 Å
O ×4 at 0.2401 0.8687 0.6213; neighbours 1 S at 1.47 Å, 1 Ca at 2.38 Å, 1 Na at 2.40 Å
O ×4 at 0.3543 0.7666 0.0256; neighbours 1 S at 1.46 Å, 1 Ca at 2.38 Å, 1 Na at 2.73 Å
O ×4 at 0.2140 0.0574 0.0194; neighbours 1 S at 1.47 Å, 1 Ca at 2.31 Å, 1 Na at 2.50 Å
O ×4 at 0.4606 0.2083 0.0134; neighbours 1 S at 1.46 Å, 1 Na at 2.34 Å, 1 Ca at 2.59 Å
O ×4 at 0.6723 0.2285 0.9811; neighbours 1 S at 1.45 Å, 1 Ca at 2.23 Å
O ×4 at 0.7986 0.8701 0.9947; neighbours 1 P at 1.52 Å, 1 Ca at 2.30 Å, 2 Na at 2.38–2.81 Å
O ×4 at 0.5309 0.9253 0.9710; neighbours 1 S at 1.47 Å, 2 Ca at 2.36–2.92 Å, 1 Na at 2.65 Å
O ×4 at 0.6545 0.8043 0.3750; neighbours 1 S at 1.50 Å, 1 Nb at 2.08 Å
O ×4 at 0.5592 0.0705 0.3646; neighbours 1 S at 1.50 Å, 1 Nb at 2.05 Å
O ×4 at 0.7252 0.0820 0.3990; neighbours 1 P at 1.61 Å, 1 Nb at 2.04 Å, 1 Ca at 2.63 Å, 1 Na at 2.77 Å
O ×4 at 0.5883 0.5988 0.4249; neighbours 1 S at 1.47 Å, 1 Ca at 2.34 Å, 2 Na at 2.43–2.50 Å
O ×4 at 0.5248 0.3002 0.4148; neighbours 1 S at 1.46 Å, 2 Na at 2.36–2.93 Å, 1 Ca at 2.45 Å
O ×4 at 0.8894 0.0607 0.4067; neighbours 1 P at 1.50 Å, 1 Ca at 2.23 Å, 1 Na at 2.39 Å
O ×4 at 0.4130 0.4123 0.5918; neighbours 1 S at 1.48 Å, 1 Ca at 2.46 Å, 3 Na at 2.56–2.62 Å
O ×4 at 0.4672 0.7197 0.6173; neighbours 1 S at 1.47 Å, 2 Na at 2.47–2.99 Å, 1 Ca at 2.56 Å
O ×4 at 0.1033 0.9772 0.5925; neighbours 1 S at 1.47 Å, 1 Ca at 2.49 Å, 2 Na at 2.52–3.00 Å
O ×4 at 0.4469 0.0670 0.7476; neighbours 1 P at 1.51 Å, 1 Ca at 2.28 Å, 1 Na at 2.41 Å
O ×4 at 0.3174 0.7985 0.7464; neighbours 1 S at 1.45 Å, 1 Ca at 2.32 Å, 1 Na at 2.77 Å
O ×4 at 0.2587 0.1086 0.7520; neighbours 1 P at 1.50 Å, 1 Ca at 2.25 Å, 1 Na at 2.28 Å
O ×4 at 0.2418 0.8952 0.9123; neighbours 1 S at 1.46 Å, 2 Na at 2.38–2.76 Å, 1 Ca at 2.51 Å
O ×4 at 0.3158 0.1883 0.9102; neighbours 1 P at 1.53 Å, 2 Na at 2.32–2.40 Å, 1 Ca at 2.35 Å
O ×4 at 0.4173 0.8907 0.9004; neighbours 1 S at 1.45 Å, 1 Na at 2.32 Å, 1 Ca at 2.37 Å
O ×4 at 0.7591 0.0934 0.0779; neighbours 1 S at 1.47 Å, 1 Ca at 2.32 Å, 2 Na at 2.36–2.43 Å
O ×4 at 0.6418 0.7690 0.0597; neighbours 1 S at 1.47 Å, 2 Na at 2.23–2.96 Å, 1 Ca at 2.35 Å
O ×4 at 0.5673 0.0975 0.0796; neighbours 1 S at 1.47 Å, 2 Na at 2.31–2.61 Å, 1 Ca at 2.48 Å
O ×4 at 0.6016 0.8921 0.2680; neighbours 1 P at 1.63 Å, 1 Nb at 1.87 Å
O ×4 at 0.6747 0.1685 0.2807; neighbours 1 P at 1.65 Å, 1 Nb at 1.84 Å
O ×4 at 0.7828 0.9264 0.2972; neighbours 1 S at 1.52 Å, 1 Nb at 1.97 Å
Volume 781.9 Å³ per formula unit, formation energy -139.12 eV per formula unit

---

MgAcCd2
Space group Fm-3m (No. 225), 16 atoms in the conventional cell
Cell: a = 7.554 Å
Ac ×4 at 0.0000 0.0000 0.0000; neighbours 8 Cd at 3.27 Å, 6 Mg at 3.78 Å, 12 Ac at 5.34 Å
Mg ×4 at 0.5000 0.5000 0.5000; neighbours 8 Cd at 3.27 Å, 6 Ac at 3.78 Å
Cd ×8 at 0.2500 0.2500 0.2500; neighbours 4 Mg at 3.27 Å, 4 Ac at 3.27 Å
Volume 107.8 Å³ per formula unit, formation energy -1.08 eV per formula unit
Same arrangement of atoms: PmDyCu2

---

Zn5Si2N6
Space group P-4b2 (No. 117), 52 atoms in the conventional cell
Cell: a = 11.014 Å, c = 5.658 Å
Zn ×8 at 0.7372 0.5975 0.9060; neighbours 3 N at 1.90–2.19 Å
Zn ×2 at 0.0000 0.5000 0.0000; neighbours 4 N at 2.16 Å
Zn ×8 at 0.9383 0.8206 0.6072; neighbours 3 N at 1.87–2.10 Å
Zn ×2 at 0.0000 0.5000 0.5000; neighbours 2 N at 1.92 Å
Si ×8 at 0.1183 0.7100 0.7534; neighbours 4 N at 1.72–1.75 Å
N ×8 at 0.9706 0.6748 0.8384; neighbours 1 Si at 1.74 Å, 3 Zn at 1.90–2.16 Å
N ×8 at 0.1202 0.8624 0.6652; neighbours 1 Si at 1.75 Å, 3 Zn at 1.87–2.08 Å
N ×4 at 0.7116 0.7884 0.0000; neighbours 2 Si at 1.73 Å, 2 Zn at 2.19 Å
N ×4 at 0.1231 0.6231 0.5000; neighbours 2 Si at 1.72 Å, 1 Zn at 1.92 Å
Volume 171.6 Å³ per formula unit, formation energy -3.21 eV per formula unit

---

DyI3
Space group P6_3/mmc (No. 194), 8 atoms in the conventional cell
Cell: a = 10.485 Å, c = 3.985 Å
Dy ×2 at 0.3333 0.6667 0.7500; neighbours 6 I at 3.04 Å
I ×6 at 0.2072 0.4144 0.2500; neighbours 2 Dy at 3.04 Å
Volume 189.7 Å³ per formula unit, formation energy -6.05 eV per formula unit

---

GdH18I3O9
Space group Pmmn (No. 59), 62 atoms in the conventional cell, origin choice 2
Cell: a = 7.899 Å, b = 11.374 Å, c = 8.994 Å
Gd ×2 at 0.7500 0.2500 0.8355; neighbours 9 O at 2.42–2.46 Å
H ×8 at 0.4674 0.3548 0.0169; neighbours 1 O at 0.97 Å
H ×8 at 0.4637 0.4242 0.8690; neighbours 1 O at 0.97 Å
H ×4 at 0.7500 0.1816 0.1735; neighbours 1 O at 0.97 Å
H ×8 at 0.0295 0.1820 0.6194; neighbours 1 O at 0.97 Å
H ×4 at 0.7500 0.4479 0.5969; neighbours 1 O at 0.97 Å
H ×4 at 0.7500 0.5171 0.7444; neighbours 1 O at 0.97 Å
I ×4 at 0.2500 0.4915 0.6711
I ×2 at 0.7500 0.7500 0.8065
O ×8 at 0.5387 0.3816 0.9356; neighbours 2 H at 0.97 Å, 1 Gd at 2.42 Å
O ×2 at 0.7500 0.2500 0.1089; neighbours 2 H at 0.97 Å, 1 Gd at 2.46 Å
O ×4 at 0.9575 0.2500 0.6352; neighbours 2 H at 0.97 Å, 1 Gd at 2.44 Å
O ×4 at 0.7500 0.4381 0.7043; neighbours 2 H at 0.97 Å, 1 Gd at 2.44 Å
Volume 404.0 Å³ per formula unit, formation energy -38.03 eV per formula unit

---

MgPd3
Space group I4/mmm (No. 139), 16 atoms in the conventional cell
Cell: a = 3.903 Å, c = 15.556 Å
Mg ×4 at 0.5000 0.5000 0.6234; neighbours 12 Pd at 2.74–2.77 Å
Pd ×4 at 0.5000 0.0000 0.0000; neighbours 4 Mg at 2.74 Å, 8 Pd at 2.76 Å
Pd ×4 at 0.0000 0.5000 0.7500; neighbours 8 Pd at 2.75 Å, 4 Mg at 2.77 Å
Pd ×4 at 0.5000 0.5000 0.8743; neighbours 8 Pd at 2.75–2.76 Å, 4 Mg at 2.76 Å
Volume 59.3 Å³ per formula unit, formation energy -1.93 eV per formula unit
Same arrangement of atoms: MnPd3, Pd3In, Pd3Tl


Crystal structures (±1.2 kcal/mol per atom)

### FeOF
Space group Pm (No. 6), 18 atoms in the conventional cell
Cell: a = 4.647 Å, b = 3.037 Å, c = 13.847 Å, β = 90.38 °
Fe ×1 at 0.9928 0.5000 0.0074; neighbours 3 O at 1.92 Å, 3 F at 2.00–2.06 Å
Fe ×1 at 0.4951 0.0000 0.1460; neighbours 3 O at 1.85–1.87 Å, 3 F at 2.17 Å
Fe ×1 at 0.0017 0.5000 0.3358; neighbours 6 F at 1.92–2.02 Å
Fe ×1 at 0.5056 0.0000 0.5280; neighbours 3 O at 1.81–1.85 Å, 3 F at 2.23–2.29 Å
Fe ×1 at 0.9988 0.5000 0.6701; neighbours 6 O at 1.96–2.00 Å
Fe ×1 at 0.4936 0.0000 0.8137; neighbours 3 O at 1.84–1.87 Å, 3 F at 2.16 Å
O ×1 at 0.8105 0.0000 0.0650; neighbours 3 Fe at 1.85–1.92 Å
O ×1 at 0.3005 0.5000 0.1014; neighbours 3 Fe at 1.87–1.93 Å
O ×1 at 0.7091 0.5000 0.5623; neighbours 3 Fe at 1.85–2.00 Å
O ×1 at 0.1899 0.0000 0.6035; neighbours 3 Fe at 1.81–1.99 Å
O ×1 at 0.8021 0.0000 0.7312; neighbours 3 Fe at 1.84–1.97 Å
O ×1 at 0.2960 0.5000 0.7709; neighbours 3 Fe at 1.87–1.96 Å
F ×1 at 0.6975 0.5000 0.2349; neighbours 3 Fe at 1.98–2.17 Å
F ×1 at 0.2019 0.0000 0.2679; neighbours 3 Fe at 2.02–2.18 Å
F ×1 at 0.7962 0.0000 0.3950; neighbours 3 Fe at 1.97–2.29 Å
F ×1 at 0.3054 0.5000 0.4302; neighbours 3 Fe at 1.92–2.23 Å
F ×1 at 0.7006 0.5000 0.9009; neighbours 3 Fe at 2.00–2.16 Å
F ×1 at 0.2025 0.0000 0.9358; neighbours 3 Fe at 2.06–2.17 Å
Volume 32.6 Å³ per formula unit, formation energy -140 kcal/mol

---

### SF4
Space group P2_12_12_1 (No. 19), 40 atoms in the conventional cell
Cell: a = 6.661 Å, b = 6.769 Å, c = 12.954 Å
S ×4 at 0.7707 0.4252 0.7630; neighbours 4 F at 1.54–1.68 Å
S ×4 at 0.7776 0.0516 0.0274; neighbours 4 F at 1.54–1.69 Å
F ×4 at 0.7269 0.5463 0.6649; neighbours 1 S at 1.54 Å
F ×4 at 0.7842 0.5925 0.8433; neighbours 1 S at 1.54 Å
F ×4 at 0.0122 0.4594 0.7404; neighbours 1 S at 1.65 Å
F ×4 at 0.5222 0.4238 0.7843; neighbours 1 S at 1.68 Å
F ×4 at 0.6622 0.9980 0.9285; neighbours 1 S at 1.54 Å
F ×4 at 0.9855 0.9664 0.0022; neighbours 1 S at 1.54 Å
F ×4 at 0.8532 0.2589 0.9656; neighbours 1 S at 1.69 Å
F ×4 at 0.7167 0.8334 0.0736; neighbours 1 S at 1.64 Å
Volume 73.0 Å³ per formula unit, formation energy -195 kcal/mol

---

### Mg14CrSn
Space group Amm2 (No. 38), 32 atoms in the conventional cell
Cell: a = 10.243 Å, b = 6.276 Å, c = 10.925 Å
Mg ×2 at 0.0000 0.5000 0.6667; neighbours 12 Mg at 3.14–3.21 Å
Mg ×2 at 0.0000 0.0000 0.6668; neighbours 12 Mg at 3.14–3.18 Å
Mg ×4 at 0.5000 0.7489 0.4151; neighbours 8 Mg at 3.10–3.15 Å, 2 Sn at 3.12–3.18 Å, 2 Cr at 3.12–3.18 Å
Mg ×4 at 0.0000 0.7494 0.4179; neighbours 12 Mg at 3.13–3.20 Å
Mg ×8 at 0.2567 0.7541 0.5841; neighbours 1 Cr at 3.07 Å, 10 Mg at 3.09–3.21 Å, 1 Sn at 3.10 Å
Mg ×4 at 0.2490 0.0000 0.3342; neighbours 11 Mg at 3.13–3.16 Å, 1 Sn at 3.14 Å
Mg ×4 at 0.2537 0.5000 0.3310; neighbours 1 Cr at 3.09 Å, 11 Mg at 3.11–3.19 Å
Cr ×2 at 0.5000 0.0000 0.6677; neighbours 10 Mg at 3.07–3.18 Å, 2 Sn at 3.14 Å
Sn ×2 at 0.5000 0.5000 0.6688; neighbours 10 Mg at 3.10–3.18 Å, 2 Cr at 3.14 Å
Volume 351.1 Å³ per formula unit, formation energy 12 kcal/mol

---

### KAgPSe3
Space group P2_1/c (No. 14), 72 atoms in the conventional cell
Cell: a = 8.455 Å, b = 11.139 Å, c = 20.840 Å, β = 93.19 °
K ×4 at 0.6873 0.8471 0.7096; neighbours 8 Se at 3.32–3.66 Å
K ×4 at 0.0355 0.7082 0.0079; neighbours 8 Se at 3.32–4.14 Å
K ×4 at 0.3638 0.5265 0.6001; neighbours 7 Se at 3.32–3.82 Å
Ag ×4 at 0.0375 0.6598 0.7772; neighbours 4 Se at 2.60–2.76 Å
Ag ×4 at 0.6771 0.5409 0.8627; neighbours 4 Se at 2.58–2.78 Å
Ag ×4 at 0.3725 0.7194 0.8965; neighbours 4 Se at 2.62–2.69 Å
P ×4 at 0.0956 0.9611 0.8604; neighbours 3 Se at 2.17–2.19 Å, 1 P at 2.27 Å
P ×4 at 0.2274 0.9293 0.7702; neighbours 3 Se at 2.18–2.20 Å, 1 P at 2.27 Å
P ×4 at 0.5708 0.5753 0.0256; neighbours 3 Se at 2.18–2.20 Å, 1 P at 2.29 Å
Se ×4 at 0.2652 0.9263 0.9415; neighbours 1 P at 2.19 Å, 1 Ag at 2.67 Å, 3 K at 3.41–3.48 Å
Se ×4 at 0.3269 0.7486 0.7719; neighbours 1 P at 2.18 Å, 2 Ag at 2.62–2.65 Å, 1 K at 3.55 Å
Se ×4 at 0.9478 0.4471 0.8112; neighbours 1 P at 2.20 Å, 2 Ag at 2.60–2.78 Å, 2 K at 3.33–4.14 Å
Se ×4 at 0.0161 0.1466 0.8543; neighbours 1 P at 2.17 Å, 1 Ag at 2.76 Å, 3 K at 3.34–3.66 Å
Se ×4 at 0.6599 0.6982 0.9531; neighbours 1 P at 2.20 Å, 2 Ag at 2.58–2.65 Å, 2 K at 3.32–3.82 Å
Se ×4 at 0.7708 0.4892 0.0778; neighbours 1 P at 2.18 Å, 1 Ag at 2.69 Å, 3 K at 3.32–3.67 Å
Se ×4 at 0.9061 0.8265 0.8539; neighbours 1 P at 2.19 Å, 1 Ag at 2.73 Å, 3 K at 3.37–3.58 Å
Se ×4 at 0.4115 0.6677 0.0875; neighbours 1 P at 2.18 Å, 1 Ag at 2.67 Å, 3 K at 3.36–3.53 Å
Se ×4 at 0.4138 0.0637 0.7652; neighbours 1 P at 2.18 Å, 1 Ag at 2.74 Å, 3 K at 3.32–3.58 Å
Volume 163.3 Å³ per formula unit, formation energy -81 kcal/mol

---

### TiIn
Space group P4/mmm (No. 123), 2 atoms in the conventional cell
Cell: a = 2.967 Å, c = 4.247 Å
Ti ×1 at 0.0000 0.0000 0.5000; neighbours 4 Ti at 2.97 Å, 8 In at 2.98 Å
In ×1 at 0.5000 0.5000 0.0000; neighbours 4 In at 2.97 Å, 8 Ti at 2.98 Å
Volume 37.4 Å³ per formula unit, formation energy -13 kcal/mol
Same arrangement of atoms: RuPt, NaBi, FePt, TiHg

---

### BaCu4YO7
Space group Cc (No. 9), 52 atoms in the conventional cell
Cell: a = 6.425 Å, b = 10.460 Å, c = 10.184 Å, β = 92.23 °
Ba ×4 at 0.0124 0.6657 0.5011; neighbours 11 O at 2.64–3.60 Å
Y ×4 at 0.0010 0.6664 0.1191; neighbours 6 O at 2.24–2.29 Å
Cu ×4 at 0.7666 0.5742 0.8214; neighbours 4 O at 1.88–1.94 Å
Cu ×4 at 0.9950 0.1807 0.2952; neighbours 4 O at 1.87–1.95 Å
Cu ×4 at 0.2497 0.5850 0.8202; neighbours 4 O at 1.88–2.00 Å
Cu ×4 at 0.9997 0.0175 0.5595; neighbours 4 O at 1.90–1.99 Å
O ×4 at 0.7701 0.5376 0.0048; neighbours 2 Cu at 1.91–1.93 Å, 1 Y at 2.29 Å, 2 Ba at 2.64–3.52 Å
O ×4 at 0.9330 0.1763 0.4735; neighbours 2 Cu at 1.87–1.92 Å, 1 Y at 2.25 Å, 1 Ba at 2.73 Å
O ×4 at 0.2487 0.5672 0.0055; neighbours 2 Cu at 1.90 Å, 1 Y at 2.26 Å, 2 Ba at 2.87–3.27 Å
O ×4 at 0.5062 0.4989 0.2546; neighbours 4 Cu at 1.94–2.00 Å
O ×4 at 0.2368 0.7411 0.7222; neighbours 2 Cu at 1.91–1.93 Å, 1 Y at 2.25 Å, 2 Ba at 2.74–3.43 Å
O ×4 at 0.0138 0.5143 0.2746; neighbours 2 Cu at 1.88–1.91 Å, 1 Y at 2.24 Å, 2 Ba at 2.80–3.36 Å
O ×4 at 0.7669 0.2793 0.2143; neighbours 2 Cu at 1.88–1.95 Å, 1 Y at 2.26 Å, 2 Ba at 2.79–3.60 Å
Volume 171.0 Å³ per formula unit, formation energy -472 kcal/mol